Relaxed crystal structures (calculated, machine-learned potential, ±0.07 eV per atom)

### Pt2Ge
Space group P-62m (No. 189), 9 atoms in the conventional cell
Cell: a = 6.635 Å, c = 3.550 Å
Ge ×2 at 0.6667 0.3333 0.0000; neighbours 9 Pt at 2.43–2.72 Å
Ge ×1 at 0.0000 0.0000 0.5000; neighbours 9 Pt at 2.55 Å
Pt ×3 at 0.6141 0.0000 0.5000; neighbours 5 Ge at 2.56–2.72 Å, 6 Pt at 2.86–2.89 Å
Pt ×3 at 0.0000 0.2752 0.0000; neighbours 4 Ge at 2.43–2.55 Å, 8 Pt at 2.86–3.16 Å
Volume 45.1 Å³ per formula unit, formation energy -1.08 eV per formula unit
Same arrangement of atoms: Pt2Si

### NiPb2WO6
Space group Fm-3m (No. 225), 40 atoms in the conventional cell
Cell: a = 7.899 Å
Ni ×4 at 0.5000 0.0000 0.0000; neighbours 6 O at 2.04 Å
Pb ×8 at 0.7500 0.7500 0.2500; neighbours 12 O at 2.79 Å
W ×4 at 0.0000 0.0000 0.0000; neighbours 6 O at 1.91 Å
O ×24 at 0.2422 0.0000 0.0000; neighbours 1 W at 1.91 Å, 1 Ni at 2.04 Å, 4 Pb at 2.79 Å
Volume 123.2 Å³ per formula unit, formation energy -16.17 eV per formula unit
Same arrangement of atoms: Rb2HgYF6, Rb2AgNdF6, Rb2LiMoI6, Cs2KLaF6

### PmAu2Ga
Space group Fm-3m (No. 225), 16 atoms in the conventional cell
Cell: a = 6.841 Å
Pm ×4 at 0.0000 0.0000 0.0000; neighbours 8 Au at 2.96 Å, 6 Ga at 3.42 Å, 12 Pm at 4.84 Å
Ga ×4 at 0.5000 0.5000 0.5000; neighbours 8 Au at 2.96 Å, 6 Pm at 3.42 Å
Au ×8 at 0.7500 0.7500 0.7500; neighbours 4 Ga at 2.96 Å, 4 Pm at 2.96 Å
Volume 80.0 Å³ per formula unit, formation energy -2.43 eV per formula unit
Same arrangement of atoms: NdCu2In, Li2PmSi, LaEuPd2, MgPaAu2

### SmPu3
Space group I4/mmm (No. 139), 8 atoms in the conventional cell
Cell: a = 4.799 Å, c = 9.630 Å
Sm ×2 at 0.0000 0.0000 0.0000; neighbours 12 Pu at 3.39 Å, 4 Sm at 4.80 Å
Pu ×4 at 0.0000 0.5000 0.2500; neighbours 8 Pu at 3.39 Å, 4 Sm at 3.40 Å
Pu ×2 at 0.5000 0.5000 0.0000; neighbours 4 Sm at 3.39 Å, 8 Pu at 3.40 Å
Volume 110.9 Å³ per formula unit, formation energy 0.10 eV per formula unit
Same arrangement of atoms: NaAu3, WPd3, ScOs3, TaNi3

### VRh3
Space group P6_3/mmc (No. 194), 8 atoms in the conventional cell
Cell: a = 5.366 Å, c = 4.282 Å
V ×2 at 0.3333 0.6667 0.7500; neighbours 12 Rh at 2.64–2.68 Å, 6 V at 3.77 Å
Rh ×6 at 0.1671 0.3343 0.2500; neighbours 4 V at 2.64–2.68 Å, 8 Rh at 2.65–2.69 Å
Volume 53.4 Å³ per formula unit, formation energy -1.65 eV per formula unit
Same arrangement of atoms: CeLu3, VIr3, AcPr3, NdLu3

### Mo4N2O15
Space group P-1 (No. 2), 42 atoms in the conventional cell
Cell: a = 7.362 Å, b = 9.697 Å, c = 10.040 Å, α = 65.84 °, β = 83.84 °, γ = 71.42 °
Mo ×2 at 0.8226 0.4037 0.5611; neighbours 6 O at 1.68–2.41 Å
Mo ×2 at 0.7457 0.6460 0.7639; neighbours 6 O at 1.68–2.48 Å
Mo ×2 at 0.1680 0.4124 0.7977; neighbours 5 O at 1.68–2.16 Å
Mo ×2 at 0.2947 0.1919 0.6160; neighbours 5 O at 1.66–2.48 Å
N ×2 at 0.2129 0.8644 0.6533; neighbours 1 O at 1.15 Å
N ×2 at 0.7504 0.1311 0.9787; neighbours 2 O at 1.19 Å
O ×2 at 0.0404 0.2367 0.6779; neighbours 2 Mo at 1.88–1.94 Å
O ×2 at 0.3176 0.3815 0.6123; neighbours 3 Mo at 1.88–2.14 Å
O ×2 at 0.6203 0.7969 0.5580; neighbours 2 Mo at 1.76–2.08 Å
O ×2 at 0.9273 0.4534 0.8832; neighbours 2 Mo at 1.88–1.91 Å
O ×2 at 0.9916 0.5590 0.6018; neighbours 4 Mo at 2.01–2.48 Å
O ×2 at 0.6825 0.4792 0.6826; neighbours 2 Mo at 1.75–2.27 Å
O ×2 at 0.2801 0.2192 0.9020; neighbours 1 Mo at 1.70 Å
O ×2 at 0.4487 0.0353 0.7379; neighbours 1 Mo at 1.66 Å
O ×2 at 0.2838 0.5218 0.8264; neighbours 1 Mo at 1.68 Å
O ×2 at 0.1605 0.0002 0.5893; neighbours 1 N at 1.15 Å, 1 Mo at 2.48 Å
O ×2 at 0.8514 0.7811 0.7547; neighbours 1 Mo at 1.69 Å
O ×2 at 0.5563 0.6694 0.8699; neighbours 1 Mo at 1.68 Å
O ×2 at 0.7054 0.2965 0.5304; neighbours 1 Mo at 1.68 Å
O ×2 at 0.1270 0.9154 0.9302; neighbours 1 N at 1.20 Å
O ×2 at 0.7464 0.1104 0.8700; neighbours 1 N at 1.19 Å
Volume 309.8 Å³ per formula unit, formation energy -27.60 eV per formula unit